# Mg14SnVO16 polymorphs (computed, machine-learned potential, ±20 kJ/mol)

A) Pm, 312.7 Å³ per formula unit, relative energy 0.0 kJ/mol; a = 4.328 Å, b = 8.497 Å, c = 8.503 Å, β = 90.3 °
   Mg: 6 O at 1.96–2.32 Å
   V: 6 O at 2.14–2.16 Å
   Sn: 6 O at 1.96–2.37 Å
   O: 4 to 6 Mg at 1.96–2.32 Å, 0 to 2 V at 2.14–2.16 Å, 0 to 2 Sn at 1.96–2.37 Å
B) P1, 313.0 Å³ per formula unit, relative energy 11.5 kJ/mol; a = 4.314 Å, b = 8.482 Å, c = 8.554 Å, α = 90.0 °, β = 90.6 °, γ = 90.1 °
   Mg: 6 O at 1.95–2.41 Å
   V: 6 O at 2.01–2.17 Å
   Sn: 6 O at 1.97–2.37 Å
   O: 4 to 6 Mg at 1.95–2.41 Å, 0 to 2 V at 2.01–2.17 Å, 0 to 2 Sn at 1.97–2.37 Å

# Relaxed crystal structures (±0.07 eV per atom)

### Li4Fe2Sn3V3O16
Space group P1 (No. 1), 28 atoms in the conventional cell
Cell: a = 6.000 Å, b = 6.005 Å, c = 9.533 Å, α = 90.08 °, β = 90.20 °, γ = 119.72 °
Li ×1 at 0.6309 0.3189 0.1070; neighbours 4 O at 1.96–2.09 Å
Li ×1 at 0.0389 0.0234 0.0110; neighbours 4 O at 1.75–2.07 Å
Li ×1 at 0.0206 0.9950 0.5011; neighbours 4 O at 1.75–2.05 Å
Li ×1 at 0.3330 0.6695 0.6023; neighbours 4 O at 1.95–2.01 Å
V ×1 at 0.3461 0.1750 0.7847; neighbours 6 O at 1.99–2.05 Å
V ×1 at 0.1763 0.3285 0.2960; neighbours 6 O at 1.91–2.19 Å
V ×1 at 0.1355 0.7851 0.2743; neighbours 6 O at 1.72–2.29 Å
Fe ×1 at 0.6556 0.3268 0.5044; neighbours 6 O at 1.98–2.18 Å
Fe ×1 at 0.3452 0.6743 0.0037; neighbours 6 O at 2.01–2.33 Å
Sn ×1 at 0.8370 0.6659 0.7857; neighbours 6 O at 2.01–2.08 Å
Sn ×1 at 0.8378 0.1753 0.7849; neighbours 6 O at 2.01–2.08 Å
Sn ×1 at 0.6535 0.8352 0.2879; neighbours 6 O at 2.03–2.10 Å
O ×1 at 0.8367 0.6709 0.4011; neighbours 1 Li at 1.94 Å, 1 V at 1.99 Å, 1 Fe at 2.05 Å, 1 Sn at 2.10 Å
O ×1 at 0.9693 0.4862 0.6559; neighbours 1 Li at 1.97 Å, 2 Sn at 2.04 Å, 1 Fe at 2.18 Å
O ×1 at 0.6747 0.3396 0.9030; neighbours 1 Li at 1.96 Å, 2 Sn at 2.04 Å, 1 V at 2.05 Å
O ×1 at 0.0052 0.0034 0.6837; neighbours 1 Li at 1.75 Å, 2 Sn at 2.01 Å, 1 V at 2.02 Å
O ×1 at 0.9992 0.9877 0.1924; neighbours 1 Li at 1.75 Å, 2 V at 1.93–2.03 Å, 1 Sn at 2.03 Å
O ×1 at 0.8456 0.1703 0.4020; neighbours 1 V at 2.00 Å, 1 Li at 2.05 Å, 1 Fe at 2.05 Å, 1 Sn at 2.06 Å
O ×1 at 0.5163 0.4805 0.6611; neighbours 1 V at 1.99 Å, 1 Li at 2.01 Å, 1 Sn at 2.05 Å, 1 Fe at 2.13 Å
O ×1 at 0.5173 0.0401 0.6605; neighbours 1 V at 1.99 Å, 1 Li at 2.01 Å, 1 Sn at 2.05 Å, 1 Fe at 2.11 Å
O ×1 at 0.6882 0.8470 0.9087; neighbours 1 Fe at 2.01 Å, 1 Li at 2.07 Å, 2 Sn at 2.08 Å
O ×1 at 0.3306 0.1639 0.3964; neighbours 1 Li at 1.91 Å, 2 V at 1.91–2.29 Å, 1 Fe at 1.98 Å
O ×1 at 0.4565 0.9532 0.1581; neighbours 1 Li at 1.97 Å, 1 V at 2.01 Å, 1 Sn at 2.06 Å, 1 Fe at 2.07 Å
O ×1 at 0.4589 0.5135 0.1592; neighbours 1 Li at 1.97 Å, 1 V at 1.99 Å, 1 Fe at 2.06 Å, 1 Sn at 2.09 Å
O ×1 at 0.3207 0.6720 0.3981; neighbours 1 Li at 1.95 Å, 2 V at 1.96–2.04 Å, 1 Sn at 2.03 Å
O ×1 at 0.1778 0.8473 0.9001; neighbours 1 Li at 1.95 Å, 1 Fe at 2.02 Å, 1 V at 2.04 Å, 1 Sn at 2.08 Å
O ×1 at 0.0156 0.5180 0.1681; neighbours 2 V at 1.72–2.19 Å, 1 Li at 2.09 Å, 1 Fe at 2.33 Å
O ×1 at 0.1769 0.3339 0.9007; neighbours 1 Li at 1.94 Å, 1 Fe at 2.03 Å, 1 V at 2.03 Å, 1 Sn at 2.08 Å
Volume 298.3 Å³ per formula unit, formation energy -60.09 eV per formula unit

---

### NaSc4PS5O24
Space group P1 (No. 1), 105 atoms in the conventional cell
Cell: a = 8.685 Å, b = 8.694 Å, c = 22.495 Å, α = 89.83 °, β = 89.94 °, γ = 60.17 °
Na: neighbours 6 O at 2.36–2.67 Å
Sc: neighbours 6 O at 1.95–2.16 Å
P: neighbours 4 O at 1.52 Å
S: neighbours 4 O at 1.45–1.49 Å
O: neighbours 0 to 1 S at 1.45–1.49 Å, 1 Sc at 1.95–2.16 Å, 0 to 1 P at 1.52 Å, 0 to 1 Na at 2.36–2.67 Å
Volume 491.2 Å³ per formula unit, formation energy -87.32 eV per formula unit

---

### Rb2KGaCl6
Space group Fm-3m (No. 225), 40 atoms in the conventional cell
Cell: a = 10.463 Å
K ×4 at 0.5000 0.0000 0.0000; neighbours 6 Cl at 2.89 Å
Rb ×8 at 0.2500 0.2500 0.7500; neighbours 12 Cl at 3.71 Å
Ga ×4 at 0.5000 0.0000 0.5000; neighbours 6 Cl at 2.35 Å
Cl ×24 at 0.2242 0.0000 0.0000; neighbours 1 Ga at 2.35 Å, 1 K at 2.89 Å, 4 Rb at 3.71 Å
Volume 286.4 Å³ per formula unit, formation energy -19.18 eV per formula unit

---

### U2Ni3As4
Space group P4mm (No. 99), 9 atoms in the conventional cell
Cell: a = 4.046 Å, c = 9.217 Å
U ×1 at 0.5000 0.5000 0.7479; neighbours 9 As at 3.01–3.52 Å, 5 Ni at 3.04–3.39 Å, 4 U at 4.05 Å
U ×1 at 0.0000 0.0000 0.2497; neighbours 9 As at 3.05–3.67 Å, 8 Ni at 3.08–3.12 Å, 4 U at 4.05 Å
Ni ×2 at 0.5000 0.0000 0.5012; neighbours 4 As at 2.38–2.43 Å, 4 Ni at 2.86 Å, 4 U at 3.04–3.08 Å
Ni ×1 at 0.5000 0.5000 0.1153; neighbours 5 As at 2.31–2.33 Å, 5 U at 3.12–3.39 Å
As ×1 at 0.5000 0.5000 0.3655; neighbours 5 Ni at 2.31–2.38 Å, 5 U at 3.05–3.52 Å
As ×1 at 0.0000 0.0000 0.6479; neighbours 4 Ni at 2.43 Å, 5 U at 3.01–3.67 Å
As ×2 at 0.5000 0.0000 0.9902; neighbours 2 Ni at 2.33 Å, 4 U at 3.01–3.13 Å
Volume 150.9 Å³ per formula unit, formation energy -6.80 eV per formula unit

---

### Cu3YSb4O12
Space group R-3 (No. 148), 60 atoms in the conventional cell
Cell: a = 10.761 Å, c = 7.019 Å
Y ×3 at 0.0000 0.0000 0.0000; neighbours 12 O at 2.57–2.61 Å
Cu ×9 at 0.8333 0.1667 0.6667; neighbours 4 O at 2.11–2.23 Å
Sb ×9 at 0.8333 0.6667 0.1667; neighbours 6 O at 1.92–2.05 Å
Sb ×3 at 0.0000 0.0000 0.5000; neighbours 6 O at 2.20 Å
O ×18 at 0.1367 0.1599 0.7143; neighbours 2 Sb at 1.92–2.20 Å, 1 Cu at 2.11 Å, 1 Y at 2.57 Å
O ×18 at 0.4121 0.2970 0.4004; neighbours 2 Sb at 2.02–2.05 Å, 1 Cu at 2.23 Å, 1 Y at 2.61 Å
Volume 234.6 Å³ per formula unit, formation energy -30.36 eV per formula unit

---

### Ca3P2O8
Space group R3 (No. 146), 273 atoms in the conventional cell
Cell: a = 10.512 Å, c = 38.058 Å
Ca ×3 at 0.6667 0.3333 0.0991; neighbours 3 O at 2.24 Å
Ca ×9 at 0.7925 0.6371 0.0283; neighbours 7 O at 2.22–2.85 Å
Ca ×9 at 0.9459 0.4751 0.2721; neighbours 10 O at 2.28–3.14 Å
Ca ×9 at 0.1455 0.8132 0.2009; neighbours 7 O at 2.18–2.55 Å
Ca ×9 at 0.9395 0.4706 0.1659; neighbours 8 O at 2.36–2.98 Å
Ca ×9 at 0.1962 0.7988 0.1094; neighbours 10 O at 2.33–3.04 Å
Ca ×9 at 0.1959 0.8009 0.0003; neighbours 8 O at 2.42–2.98 Å
Ca ×3 at 0.0000 0.0000 0.2652; neighbours 3 O at 2.26 Å
Ca ×3 at 0.0000 0.0000 0.0750; neighbours 9 O at 2.36–3.14 Å
P ×3 at 0.6667 0.3333 0.3290; neighbours 4 O at 1.50–1.55 Å
P ×9 at 0.8274 0.7009 0.1334; neighbours 4 O at 1.53–1.57 Å
P ×9 at 0.1595 0.8020 0.2989; neighbours 4 O at 1.52–1.57 Å
P ×3 at 0.3333 0.6667 0.1570; neighbours 4 O at 1.53 Å
P ×9 at 0.4944 0.0337 0.0720; neighbours 3 O at 1.54–1.63 Å
P ×9 at 0.8808 0.6998 0.2397; neighbours 3 O at 1.55–1.61 Å
O ×3 at 0.6667 0.3333 0.2895; neighbours 1 P at 1.50 Å, 3 Ca at 2.63 Å
O ×9 at 0.4703 0.2306 0.1346; neighbours 1 P at 1.57 Å, 3 Ca at 2.24–2.55 Å
O ×9 at 0.0686 0.4407 0.0463; neighbours 1 P at 1.54 Å, 3 Ca at 2.42–2.92 Å
O ×9 at 0.0616 0.6667 0.3221; neighbours 1 P at 1.55 Å, 3 Ca at 2.29–2.59 Å
O ×9 at 0.3201 0.8938 0.3106; neighbours 1 P at 1.53 Å, 3 Ca at 2.32–2.98 Å
O ×9 at 0.1449 0.7444 0.2616; neighbours 1 P at 1.52 Å, 2 Ca at 2.42–2.57 Å
O ×9 at 0.9976 0.4029 0.2200; neighbours 1 O at 1.49 Å, 3 Ca at 2.28–2.55 Å
O ×9 at 0.2797 0.0289 0.2246; neighbours 1 O at 1.49 Å, 1 P at 1.61 Å, 2 Ca at 2.18–3.09 Å
O ×9 at 0.2730 0.9918 0.1549; neighbours 1 P at 1.54 Å, 3 Ca at 2.42–2.48 Å
O ×9 at 0.1927 0.6629 0.1694; neighbours 1 P at 1.53 Å, 3 Ca at 2.23–2.69 Å
O ×9 at 0.9844 0.7655 0.1470; neighbours 1 P at 1.53 Å, 3 Ca at 2.52–2.98 Å
O ×9 at 0.2356 0.0640 0.0963; neighbours 1 P at 1.56 Å, 3 Ca at 2.36–2.85 Å
O ×3 at 0.3333 0.6667 0.1169; neighbours 1 P at 1.53 Å, 3 Ca at 2.47 Å
O ×9 at 0.0443 0.5118 0.1079; neighbours 1 P at 1.54 Å, 3 Ca at 2.41–2.62 Å
O ×9 at 0.9444 0.5982 0.0610; neighbours 1 O at 1.49 Å, 1 P at 1.63 Å, 2 Ca at 2.22–3.04 Å
O ×9 at 0.1340 0.9958 0.0109; neighbours 1 P at 1.55 Å, 4 Ca at 2.24–3.14 Å
O ×9 at 0.0706 0.7506 0.0563; neighbours 1 O at 1.49 Å, 4 Ca at 2.33–3.14 Å
O ×9 at 0.8016 0.1805 0.2754; neighbours 1 P at 1.55 Å, 3 Ca at 2.42–2.69 Å
O ×9 at 0.0956 0.1877 0.3040; neighbours 1 P at 1.57 Å, 3 Ca at 2.26–2.49 Å
O ×9 at 0.9018 0.5922 0.2157; neighbours 1 P at 1.55 Å, 3 Ca at 2.43–2.63 Å
Volume 173.4 Å³ per formula unit, formation energy -36.38 eV per formula unit

# V3Sn polymorphs (±3 kJ/mol)

a) Cmcm, 61.1 Å³ per formula unit, relative energy 10.8 kJ/mol
   V: 10 V at 2.52–3.64 Å, 4 Sn at 2.70–2.80 Å
   V: 10 V at 2.52–3.29 Å, 4 Sn at 2.97 Å
   Sn: 12 V at 2.70–2.97 Å
b) Pm-3n, 60.9 Å³ per formula unit, relative energy 0.0 kJ/mol
   V: 10 V at 2.48–3.03 Å, 4 Sn at 2.77 Å
   Sn: 12 V at 2.77 Å

# MgCoSn2V3P6O24 polymorphs (±20 kJ/mol)

A) P1, 463.7 Å³ per formula unit, relative energy 0.0 kJ/mol; a = 8.283 Å, b = 8.290 Å, c = 9.064 Å, α = 116.4 °, β = 90.9 °, γ = 119.3 °
   Mg: 5 O at 1.97–2.39 Å
   V: 6 O at 1.86–2.10 Å
   Co: 6 O at 1.97–2.27 Å
   Sn: 3 to 6 O at 2.14–2.74 Å
   P: 4 O at 1.49–1.58 Å
   O: 1 P at 1.49–1.58 Å, 0 to 1 V at 1.86–2.10 Å, 0 to 1 Mg at 1.97–2.39 Å, 0 to 1 Co at 1.97–2.27 Å, 0 to 1 Sn at 2.14–2.74 Å

B) P1, 478.7 Å³ per formula unit, relative energy 204.9 kJ/mol; a = 8.426 Å, b = 8.447 Å, c = 9.132 Å, α = 62.9 °, β = 62.7 °, γ = 60.2 °
   Mg: 6 O at 2.00–2.03 Å
   V: 6 O at 1.85–2.24 Å
   Co: 6 O at 2.04–2.12 Å
   Sn: 3 to 6 O at 2.21–2.85 Å
   P: 4 O at 1.50–1.56 Å
   O: 1 P at 1.50–1.56 Å, 0 to 1 Mg at 2.00–2.03 Å, 0 to 1 V at 1.85–2.24 Å, 0 to 1 Co at 2.04–2.12 Å, 0 to 1 Sn at 2.21–2.85 Å

C) P1, 463.9 Å³ per formula unit, relative energy 29.2 kJ/mol; a = 8.294 Å, b = 8.360 Å, c = 9.008 Å, α = 90.3 °, β = 117.2 °, γ = 119.1 °
   Mg: 5 O at 1.97–2.34 Å
   V: 6 O at 1.82–2.11 Å
   Co: 6 O at 2.00–2.31 Å
   Sn: 3 to 5 O at 2.22–2.47 Å
   P: 4 O at 1.48–1.57 Å
   O: 1 P at 1.48–1.57 Å, 0 to 1 V at 1.82–2.11 Å, 0 to 1 Sn at 2.22–2.47 Å, 0 to 1 Co at 2.00–2.31 Å, 0 to 1 Mg at 1.97–2.34 Å

# Relaxed crystal structures (±1.2 kcal/mol per atom)

Li2SnV2P3O12
Space group P1 (No. 1), 40 atoms in the conventional cell
Cell: a = 8.250 Å, b = 8.254 Å, c = 9.120 Å, α = 89.70 °, β = 63.65 °, γ = 60.15 °
Li ×1 at 0.9448 0.3377 0.1334
Li ×1 at 0.2059 0.5485 0.6978
Li ×1 at 0.4111 0.9221 0.8675
Li ×1 at 0.9030 0.2093 0.6343
V ×1 at 0.7024 0.1632 0.4514
V ×1 at 0.3321 0.3381 0.0223
V ×1 at 0.6936 0.6575 0.9647
V ×1 at 0.2949 0.8463 0.5641
Sn ×1 at 0.8971 0.0003 0.0399
Sn ×1 at 0.0581 0.4859 0.4118
P ×1 at 0.4952 0.4658 0.2632
P ×1 at 0.7790 0.7585 0.2561
P ×1 at 0.2046 0.0478 0.2512
P ×1 at 0.7961 0.9513 0.7640
P ×1 at 0.1946 0.2503 0.7564
P ×1 at 0.5130 0.5454 0.7490
O ×1 at 0.3346 0.5087 0.8498
O ×1 at 0.6658 0.1164 0.9304
O ×1 at 0.6116 0.2516 0.2654
O ×1 at 0.2369 0.1980 0.9055
O ×1 at 0.3751 0.5914 0.4446
O ×1 at 0.3244 0.5017 0.2142
O ×1 at 0.8448 0.8907 0.2886
O ×1 at 0.9697 0.5420 0.2130
O ×1 at 0.7892 0.0397 0.6219
O ×1 at 0.2600 0.2069 0.2310
O ×1 at 0.0332 0.8326 0.7276
O ×1 at 0.3824 0.2381 0.6045
O ×1 at 0.5770 0.7958 0.4083
O ×1 at 0.9893 0.1401 0.2549
O ×1 at 0.7107 0.8202 0.7935
O ×1 at 0.1796 0.0007 0.4176
O ×1 at 0.0048 0.4654 0.8197
O ×1 at 0.1283 0.1217 0.7110
O ×1 at 0.6328 0.5245 0.8443
O ×1 at 0.6850 0.3958 0.5748
O ×1 at 0.7616 0.7903 0.0948
O ×1 at 0.4044 0.7528 0.7287
O ×1 at 0.3818 0.8747 0.0935
O ×1 at 0.6685 0.4954 0.1351
Volume 231.9 Å³ per formula unit, formation energy -1139 kcal/mol

SiO2
Space group P-4c2 (No. 116), 24 atoms in the conventional cell
Cell: a = 6.523 Å, c = 8.037 Å
Si ×8 at 0.4630 0.7600 0.4030
O ×4 at 0.6706 0.6706 0.7500
O ×8 at 0.6657 0.3079 0.5683
O ×4 at 0.5000 0.0000 0.8831
Volume 42.7 Å³ per formula unit, formation energy -210 kcal/mol

KTlCl3
Space group Fm-3m (No. 225), 40 atoms in the conventional cell
Cell: a = 10.953 Å
K ×8 at 0.7500 0.7500 0.7500
Tl ×4 at 0.5000 0.0000 0.0000
Tl ×4 at 0.5000 0.5000 0.0000
Cl ×24 at 0.2328 0.0000 0.0000
Volume 164.3 Å³ per formula unit, formation energy -159 kcal/mol

TiP3
Space group P1 (No. 1), 4 atoms in the conventional cell
Cell: a = 3.422 Å, b = 3.679 Å, c = 5.038 Å, α = 100.78 °, β = 99.51 °, γ = 92.16 °
Ti ×1 at 0.9565 0.1881 0.0623
P ×1 at 0.2977 0.6389 0.4833
P ×1 at 0.8199 0.0362 0.5242
P ×1 at 0.4259 0.6368 0.9303
Volume 61.3 Å³ per formula unit, formation energy -44 kcal/mol

CdSO3
Space group P2_1/c (No. 14), 20 atoms in the conventional cell
Cell: a = 4.412 Å, b = 8.628 Å, c = 7.139 Å, β = 94.21 °
Cd ×4 at 0.7635 0.7081 0.5143
S ×4 at 0.2615 0.5765 0.7882
O ×4 at 0.7068 0.9007 0.7285
O ×4 at 0.9255 0.6060 0.8128
O ×4 at 0.2864 0.8683 0.0842
Volume 67.8 Å³ per formula unit, formation energy -167 kcal/mol

Li2MnO2F
Space group P-1 (No. 2), 24 atoms in the conventional cell
Cell: a = 4.993 Å, b = 5.091 Å, c = 9.623 Å, α = 95.94 °, β = 92.88 °, γ = 119.33 °
Li ×2 at 0.8078 0.6904 0.4966
Li ×1 at 0.0000 0.5000 0.0000
Li ×2 at 0.9246 0.0640 0.7531
Li ×2 at 0.3168 0.1785 0.0044
Li ×1 at 0.5000 0.0000 0.5000
Mn ×2 at 0.7426 0.2495 0.2516
Mn ×2 at 0.5741 0.4225 0.7492
O ×2 at 0.9446 0.7502 0.8589
O ×2 at 0.6935 0.5229 0.1370
O ×2 at 0.4764 0.2909 0.3724
O ×2 at 0.7582 0.9491 0.3550
F ×2 at 0.8559 0.3588 0.6232
F ×2 at 0.3538 0.8745 0.1131
Volume 52.7 Å³ per formula unit, formation energy -336 kcal/mol

CdH6C2O6
Space group P2_1/c (No. 14), 60 atoms in the conventional cell
Cell: a = 8.951 Å, b = 7.252 Å, c = 9.749 Å, β = 97.34 °
Cd ×2 at 0.5000 0.5000 0.0000
Cd ×2 at 0.0000 0.0000 0.0000
H ×4 at 0.4554 0.6539 0.7231
H ×4 at 0.2961 0.6049 0.7662
H ×4 at 0.2353 0.3772 0.0479
H ×4 at 0.2012 0.5862 0.0184
H ×4 at 0.3296 0.9675 0.8766
H ×4 at 0.9261 0.7531 0.7441
C ×4 at 0.3316 0.1050 0.9239
C ×4 at 0.0322 0.8089 0.2906
O ×4 at 0.3993 0.6379 0.8022
O ×4 at 0.2680 0.5024 0.0761
O ×4 at 0.2230 0.1504 0.9877
O ×4 at 0.4421 0.2068 0.9099
O ×4 at 0.0820 0.7357 0.9126
O ×4 at 0.0976 0.5806 0.7189
Volume 156.9 Å³ per formula unit, formation energy -385 kcal/mol

SrAuCd
Space group Pnma (No. 62), 12 atoms in the conventional cell
Cell: a = 7.617 Å, b = 4.548 Å, c = 8.782 Å
Sr ×4 at 0.0341 0.2500 0.1834
Cd ×4 at 0.1446 0.2500 0.5630
Au ×4 at 0.2657 0.2500 0.8771
Volume 76.0 Å³ per formula unit, formation energy -38 kcal/mol